Relaxed crystal structure (calculated, ±0.05 eV per atom)

### FeH12C8N6S2O2
Space group P2_1/c (No. 14), 62 atoms in the conventional cell
Cell: a = 7.918 Å, b = 10.100 Å, c = 11.543 Å, β = 128.52 °
Fe ×2; neighbours 2 O at 2.10 Å, 4 N at 2.14–2.15 Å
H ×4; neighbours 1 C at 1.09 Å
H ×4; neighbours 1 C at 1.09 Å
H ×4; neighbours 1 C at 1.09 Å
H ×4; neighbours 1 C at 1.09 Å
H ×4; neighbours 1 C at 1.09 Å
H ×4; neighbours 1 C at 1.09 Å
C ×4; neighbours 2 N at 1.17–1.30 Å
C ×4; neighbours 2 N at 1.17–1.31 Å
C ×4; neighbours 3 H at 1.09 Å, 1 S at 1.79 Å
C ×4; neighbours 3 H at 1.09 Å, 1 S at 1.78 Å
S ×4; neighbours 1 O at 1.52 Å, 2 C at 1.78 Å
N ×4; neighbours 1 C at 1.17 Å, 1 Fe at 2.14 Å
N ×4; neighbours 1 C at 1.17 Å, 1 Fe at 2.15 Å
N ×4; neighbours 2 C at 1.30 Å
O ×4; neighbours 1 S at 1.52 Å, 1 Fe at 2.10 Å
Volume 361.1 Å³ per formula unit, formation energy -2.38 eV per formula unit